## Relaxed crystal structures (computed, from a machine-learned potential, ±0.03 eV per atom)

BaSO4
Space group Pnma (No. 62), 24 atoms in the conventional cell
Cell: a = 8.834 Å, b = 5.402 Å, c = 7.117 Å
Ba ×4 at 0.1840 0.7500 0.8424; neighbours 12 O at 2.76–3.30 Å
S ×4 at 0.0639 0.7500 0.3094; neighbours 4 O at 1.46–1.48 Å
O ×8 at 0.9190 0.0282 0.8119; neighbours 1 S at 1.48 Å, 3 Ba at 2.79–2.88 Å
O ×4 at 0.9135 0.7500 0.3948; neighbours 1 S at 1.46 Å, 3 Ba at 2.76–3.30 Å
O ×4 at 0.6861 0.7500 0.0500; neighbours 1 S at 1.47 Å, 3 Ba at 2.79–3.03 Å
Volume 84.9 Å³ per formula unit, formation energy -15.45 eV per formula unit

---

BaS4O8
Space group P1 (No. 1), 52 atoms in the conventional cell
Cell: a = 8.808 Å, b = 9.677 Å, c = 10.992 Å, α = 93.47 °, β = 90.33 °, γ = 92.14 °
Ba ×1 at 0.4142 0.7599 0.3433; neighbours 8 O at 2.66–3.54 Å
Ba ×1 at 0.5695 0.2899 0.6675; neighbours 8 O at 2.64–3.05 Å
Ba ×1 at 0.9172 0.2600 0.1571; neighbours 9 O at 2.63–3.47 Å
Ba ×1 at 0.0880 0.7658 0.8477; neighbours 9 O at 2.66–3.47 Å
S ×1 at 0.9140 0.8400 0.1842; neighbours 2 O at 1.64 Å
S ×1 at 0.0792 0.1993 0.8140; neighbours 2 O at 1.64 Å
S ×1 at 0.6060 0.0424 0.2519; neighbours 2 O at 1.58–1.71 Å
S ×1 at 0.9091 0.4252 0.7849; neighbours 2 O at 1.57–1.75 Å
S ×1 at 0.5799 0.8579 0.6653; neighbours 2 O at 1.64–1.66 Å
S ×1 at 0.0734 0.6139 0.2143; neighbours 2 O at 1.58–1.75 Å
S ×1 at 0.4078 0.6294 0.7160; neighbours 2 O at 1.56–1.76 Å
S ×1 at 0.4669 0.3067 0.2902; neighbours 2 O at 1.62–1.67 Å
S ×1 at 0.3063 0.4975 0.0483; neighbours 3 O at 1.47–1.92 Å
S ×1 at 0.6821 0.5249 0.9705; neighbours 3 O at 1.46–2.01 Å
S ×1 at 0.7015 0.4775 0.4190; neighbours 4 O at 1.43–1.65 Å
S ×1 at 0.8063 0.0356 0.8789; neighbours 4 O at 1.44–1.66 Å
S ×1 at 0.1564 0.5210 0.5456; neighbours 3 O at 1.46–2.04 Å
S ×1 at 0.1925 0.9940 0.1254; neighbours 4 O at 1.43–1.67 Å
S ×1 at 0.3028 0.0033 0.6086; neighbours 4 O at 1.43–1.65 Å
S ×1 at 0.8382 0.0514 0.4542; neighbours 3 O at 1.46–2.01 Å
O ×1 at 0.8096 0.8864 0.8737; neighbours 1 S at 1.44 Å, 1 Ba at 2.76 Å
O ×1 at 0.1971 0.1434 0.1286; neighbours 1 S at 1.44 Å, 1 Ba at 2.76 Å
O ×1 at 0.3001 0.1518 0.6023; neighbours 1 S at 1.44 Å, 1 Ba at 2.75 Å
O ×1 at 0.6603 0.6042 0.3670; neighbours 1 S at 1.44 Å, 1 Ba at 2.71 Å
O ×1 at 0.2479 0.9229 0.5024; neighbours 1 S at 1.43 Å, 1 Ba at 2.75 Å
O ×1 at 0.7616 0.1657 0.5167; neighbours 1 S at 1.46 Å, 1 Ba at 2.64 Å
O ×1 at 0.7515 0.0990 0.9913; neighbours 1 S at 1.44 Å, 1 Ba at 2.71 Å
O ×1 at 0.7311 0.4892 0.5487; neighbours 1 S at 1.44 Å, 1 Ba at 2.75 Å
O ×1 at 0.2500 0.9274 0.0152; neighbours 1 S at 1.44 Å, 1 Ba at 2.71 Å
O ×1 at 0.2318 0.5579 0.4328; neighbours 1 S at 1.47 Å, 1 Ba at 2.72 Å
O ×1 at 0.2571 0.5820 0.9501; neighbours 1 S at 1.47 Å, 1 Ba at 2.66 Å
O ×1 at 0.7525 0.4578 0.0704; neighbours 1 S at 1.46 Å, 1 Ba at 2.66 Å
O ×1 at 0.1187 0.4800 0.1348; neighbours 2 S at 1.58–1.92 Å, 1 Ba at 2.74 Å
O ×1 at 0.8662 0.5558 0.8672; neighbours 2 S at 1.57–2.01 Å, 1 Ba at 2.78 Å
O ×1 at 0.5420 0.3822 0.4188; neighbours 2 S at 1.65–1.67 Å, 1 Ba at 2.94 Å
O ×1 at 0.9911 0.0742 0.8849; neighbours 2 S at 1.65 Å, 2 Ba at 3.14–3.47 Å
O ×1 at 0.3498 0.4935 0.6433; neighbours 2 S at 1.56–2.04 Å, 1 Ba at 2.84 Å
O ×1 at 0.0057 0.9613 0.1125; neighbours 2 S at 1.64–1.67 Å, 2 Ba at 3.03–3.47 Å
O ×1 at 0.4880 0.9846 0.6047; neighbours 2 S at 1.65–1.66 Å, 2 Ba at 3.05–3.54 Å
O ×1 at 0.6590 0.9605 0.3637; neighbours 2 S at 1.58–2.01 Å, 1 Ba at 2.85 Å
O ×1 at 0.9701 0.7005 0.1079; neighbours 2 S at 1.64–1.75 Å, 1 Ba at 3.14 Å
O ×1 at 0.0147 0.3365 0.8883; neighbours 2 S at 1.64–1.75 Å, 1 Ba at 3.20 Å
O ×1 at 0.4700 0.1440 0.3174; neighbours 2 S at 1.62–1.71 Å
O ×1 at 0.4957 0.7192 0.5993; neighbours 2 S at 1.64–1.76 Å, 1 Ba at 2.95 Å
O ×1 at 0.3947 0.5809 0.1416; neighbours 1 S at 1.47 Å, 1 Ba at 2.73 Å
O ×1 at 0.6006 0.4239 0.8869; neighbours 1 S at 1.47 Å, 1 Ba at 2.68 Å
O ×1 at 0.8096 0.4002 0.3485; neighbours 1 S at 1.43 Å, 1 Ba at 2.63 Å
O ×1 at 0.7467 0.0929 0.7713; neighbours 1 S at 1.44 Å, 1 Ba at 2.80 Å
O ×1 at 0.1069 0.6426 0.6176; neighbours 1 S at 1.46 Å, 1 Ba at 2.74 Å
O ×1 at 0.2381 0.9343 0.2353; neighbours 1 S at 1.43 Å, 1 Ba at 2.66 Å
O ×1 at 0.2495 0.9540 0.7227; neighbours 1 S at 1.44 Å, 1 Ba at 2.71 Å
O ×1 at 0.9210 0.0955 0.3476; neighbours 1 S at 1.46 Å, 1 Ba at 2.71 Å
Volume 233.6 Å³ per formula unit, formation energy -18.92 eV per formula unit

---

BaSO2
Space group Pnma (No. 62), 16 atoms in the conventional cell
Cell: a = 7.204 Å, b = 5.330 Å, c = 6.734 Å
Ba ×4 at 0.1347 0.7500 0.8268; neighbours 8 O at 2.65–3.33 Å
S ×4 at 0.3825 0.2500 0.8196; neighbours 2 O at 1.57–1.62 Å
O ×4 at 0.2010 0.2500 0.9612; neighbours 1 S at 1.62 Å, 4 Ba at 2.73–2.85 Å
O ×4 at 0.0571 0.2500 0.5409; neighbours 1 S at 1.57 Å, 4 Ba at 2.65–3.33 Å
Volume 64.6 Å³ per formula unit, formation energy -8.31 eV per formula unit

---

Ba4Se4S16O31
Space group P1 (No. 1), 55 atoms in the conventional cell
Cell: a = 5.125 Å, b = 10.109 Å, c = 18.859 Å, α = 89.87 °, β = 89.79 °, γ = 87.82 °
Ba ×1 at 0.2994 0.4779 0.4566; neighbours 9 O at 2.64–3.63 Å
Ba ×1 at 0.7886 0.4790 0.0440; neighbours 9 O at 2.65–3.37 Å
Ba ×1 at 0.7121 0.0183 0.5455; neighbours 9 O at 2.64–3.46 Å
Ba ×1 at 0.2034 0.0211 0.9543; neighbours 9 O at 2.65–3.39 Å
Se ×1 at 0.8388 0.5140 0.6374; neighbours 1 O at 1.63 Å, 2 S at 2.29 Å
Se ×1 at 0.3364 0.5158 0.8623; neighbours 1 O at 1.63 Å, 2 S at 2.30 Å
Se ×1 at 0.1568 0.9859 0.3623; neighbours 1 O at 1.63 Å, 2 S at 2.30 Å
Se ×1 at 0.6544 0.9847 0.1358; neighbours 1 O at 1.63 Å, 2 S at 2.29 Å
S ×1 at 0.2571 0.7510 0.6002; neighbours 3 O at 1.44 Å, 1 S at 2.10 Å
S ×1 at 0.7657 0.2546 0.8817; neighbours 3 O at 1.45 Å, 1 S at 2.10 Å
S ×1 at 0.7270 0.2496 0.3815; neighbours 3 O at 1.44 Å, 1 S at 2.10 Å
S ×1 at 0.2408 0.7464 0.0989; neighbours 3 O at 1.44 Å, 1 S at 2.11 Å
S ×1 at 0.7486 0.7442 0.4005; neighbours 3 O at 1.44 Å, 1 S at 2.11 Å
S ×1 at 0.2255 0.2465 0.1167; neighbours 3 O at 1.44 Å, 1 S at 2.10 Å
S ×1 at 0.2652 0.2535 0.6164; neighbours 3 O at 1.45 Å, 1 S at 2.10 Å
S ×1 at 0.7477 0.7540 0.9001; neighbours 3 O at 1.44 Å, 1 S at 2.11 Å
S ×1 at 0.1567 0.6368 0.6890; neighbours 1 S at 2.10 Å, 1 Se at 2.30 Å
S ×1 at 0.4925 0.3266 0.8071; neighbours 1 S at 2.10 Å, 1 Se at 2.30 Å
S ×1 at 0.0007 0.1754 0.3072; neighbours 1 S at 2.10 Å, 1 Se at 2.30 Å
S ×1 at 0.3336 0.8627 0.1871; neighbours 1 S at 2.11 Å, 1 Se at 2.30 Å
S ×1 at 0.8361 0.8632 0.3123; neighbours 1 S at 2.11 Å, 1 Se at 2.30 Å
S ×1 at 0.4999 0.1739 0.1909; neighbours 1 S at 2.10 Å, 1 Se at 2.29 Å
S ×1 at 0.9921 0.3237 0.6918; neighbours 1 S at 2.10 Å, 1 Se at 2.29 Å
S ×1 at 0.6560 0.6390 0.8112; neighbours 1 S at 2.11 Å, 1 Se at 2.30 Å
O ×1 at 0.3934 0.6590 0.5532; neighbours 1 S at 1.44 Å, 1 Ba at 2.64 Å
O ×1 at 0.9009 0.3654 0.9115; neighbours 1 S at 1.45 Å, 1 Ba at 2.80 Å
O ×1 at 0.6037 0.1390 0.4159; neighbours 1 S at 1.45 Å, 1 Ba at 2.78 Å
O ×1 at 0.1086 0.8376 0.0508; neighbours 1 S at 1.44 Å, 1 Ba at 2.65 Å
O ×1 at 0.6225 0.8348 0.4501; neighbours 1 S at 1.44 Å, 1 Ba at 2.64 Å
O ×1 at 0.0919 0.1357 0.0863; neighbours 1 S at 1.45 Å, 1 Ba at 2.80 Å
O ×1 at 0.4073 0.3644 0.5887; neighbours 1 S at 1.45 Å, 1 Ba at 2.79 Å
O ×1 at 0.8835 0.6627 0.9475; neighbours 1 S at 1.44 Å, 1 Ba at 2.65 Å
O ×1 at 0.0121 0.8047 0.5732; neighbours 1 S at 1.44 Å, 1 Ba at 2.65 Å
O ×1 at 0.6191 0.1853 0.9356; neighbours 1 S at 1.46 Å, 2 Ba at 2.77–3.39 Å
O ×1 at 0.8717 0.3278 0.4317; neighbours 1 S at 1.46 Å, 2 Ba at 2.76–3.28 Å
O ×1 at 0.4879 0.6918 0.0733; neighbours 1 S at 1.44 Å, 1 Ba at 2.66 Å
O ×1 at 0.9964 0.6873 0.4239; neighbours 1 S at 1.44 Å, 1 Ba at 2.65 Å
O ×1 at 0.3713 0.3172 0.0632; neighbours 1 S at 1.46 Å, 2 Ba at 2.76–3.37 Å
O ×1 at 0.1177 0.1899 0.5611; neighbours 1 S at 1.46 Å, 2 Ba at 2.77–3.46 Å
O ×1 at 0.4994 0.8060 0.9262; neighbours 1 S at 1.44 Å, 1 Ba at 2.66 Å
O ×1 at 0.9068 0.4988 0.5534; neighbours 1 Se at 1.63 Å, 2 Ba at 2.71–3.63 Å
O ×1 at 0.4004 0.4994 0.9463; neighbours 1 Se at 1.63 Å, 1 Ba at 2.72 Å
O ×1 at 0.0981 0.0002 0.4468; neighbours 1 Se at 1.63 Å, 1 Ba at 2.71 Å
O ×1 at 0.5915 0.0007 0.0516; neighbours 1 Se at 1.63 Å, 1 Ba at 2.71 Å
O ×1 at 0.4238 0.8487 0.6301; neighbours 1 S at 1.45 Å, 1 Ba at 2.80 Å
O ×1 at 0.9316 0.1657 0.8400; neighbours 1 S at 1.45 Å, 1 Ba at 2.93 Å
O ×1 at 0.5495 0.3309 0.3391; neighbours 1 S at 1.44 Å, 1 Ba at 2.93 Å
O ×1 at 0.0711 0.6493 0.1287; neighbours 1 S at 1.45 Å, 1 Ba at 2.80 Å
O ×1 at 0.5744 0.6495 0.3712; neighbours 1 S at 1.45 Å, 1 Ba at 2.78 Å
O ×1 at 0.0582 0.3342 0.1586; neighbours 1 S at 1.44 Å, 1 Ba at 2.93 Å
O ×1 at 0.4249 0.1602 0.6571; neighbours 1 S at 1.45 Å, 1 Ba at 2.91 Å
O ×1 at 0.9136 0.8531 0.8705; neighbours 1 S at 1.45 Å, 1 Ba at 2.79 Å
O ×1 at 0.5617 0.5099 0.1967; neighbours 1 Ba at 3.11 Å
O ×1 at 0.9581 0.9959 0.6961; neighbours 1 Ba at 3.12 Å
O ×1 at 0.4527 0.9970 0.8029; neighbours 1 Ba at 3.13 Å
Volume 976.3 Å³ per formula unit, formation energy -65.46 eV per formula unit

---

BaSeS4O8
Space group P2_1/c (No. 14), 56 atoms in the conventional cell
Cell: a = 10.173 Å, b = 18.824 Å, c = 5.092 Å, β = 92.26 °
Ba ×4 at 0.7687 0.4548 0.8009; neighbours 10 O at 2.66–3.56 Å
Se ×4 at 0.7354 0.6355 0.3333; neighbours 1 O at 1.63 Å, 2 S at 2.29 Å
S ×4 at 0.6150 0.6878 0.6546; neighbours 1 S at 2.10 Å, 1 Se at 2.30 Å
S ×4 at 0.9230 0.8085 0.9872; neighbours 1 S at 2.10 Å, 1 Se at 2.29 Å
S ×4 at 0.4970 0.5998 0.7434; neighbours 3 O at 1.44 Å, 1 S at 2.10 Å
S ×4 at 0.9973 0.8828 0.2621; neighbours 3 O at 1.45 Å, 1 S at 2.10 Å
O ×4 at 0.4471 0.5739 0.4919; neighbours 1 S at 1.44 Å, 1 Ba at 2.66 Å
O ×4 at 0.0683 0.9356 0.1144; neighbours 1 S at 1.45 Å, 2 Ba at 2.76–3.37 Å
O ×4 at 0.3973 0.6297 0.9058; neighbours 1 S at 1.45 Å, 1 Ba at 2.79 Å
O ×4 at 0.0841 0.8403 0.4298; neighbours 1 S at 1.45 Å, 1 Ba at 2.93 Å
O ×4 at 0.5856 0.5519 0.8843; neighbours 1 S at 1.44 Å, 1 Ba at 2.66 Å
O ×4 at 0.8882 0.9141 0.3979; neighbours 1 S at 1.45 Å, 1 Ba at 2.79 Å
O ×4 at 0.7510 0.5513 0.3996; neighbours 1 Se at 1.63 Å, 2 Ba at 2.73–3.56 Å
O ×4 at 0.7448 0.3032 0.5503; neighbours 1 Ba at 3.13 Å
Volume 243.6 Å³ per formula unit, formation energy -15.77 eV per formula unit

---

BaSiS6O21
Space group Pbca (No. 61), 232 atoms in the conventional cell
Cell: a = 13.365 Å, b = 16.314 Å, c = 15.082 Å
Ba ×8 at 0.7575 0.0076 0.6999; neighbours 10 O at 2.72–3.03 Å
Si ×8 at 0.8754 0.2510 0.8949; neighbours 6 O at 1.75–1.77 Å
S ×8 at 0.9776 0.0906 0.8645; neighbours 4 O at 1.41–1.62 Å
S ×8 at 0.7412 0.2470 0.7370; neighbours 4 O at 1.41–1.61 Å
S ×8 at 0.9699 0.4112 0.8487; neighbours 4 O at 1.42–1.60 Å
S ×8 at 0.7923 0.0885 0.9504; neighbours 4 O at 1.41–1.62 Å
S ×8 at 0.9484 0.3696 0.0311; neighbours 4 O at 1.41–1.64 Å
S ×8 at 0.6695 0.3344 0.8827; neighbours 4 O at 1.40–1.63 Å
O ×8 at 0.7654 0.3230 0.6967; neighbours 1 S at 1.42 Å, 1 Ba at 3.03 Å
O ×8 at 0.8254 0.2160 0.7942; neighbours 1 S at 1.51 Å, 1 Si at 1.75 Å
O ×8 at 0.9091 0.4597 0.7925; neighbours 1 S at 1.42 Å, 1 Ba at 2.74 Å
O ×8 at 0.6543 0.2625 0.8090; neighbours 2 S at 1.61–1.63 Å
O ×8 at 0.9278 0.4294 0.9459; neighbours 2 S at 1.60–1.64 Å
O ×8 at 0.8053 0.1795 0.9580; neighbours 1 S at 1.50 Å, 1 Si at 1.77 Å
O ×8 at 0.9750 0.1812 0.8821; neighbours 1 S at 1.50 Å, 1 Si at 1.76 Å
O ×8 at 0.9064 0.0564 0.9431; neighbours 2 S at 1.62 Å
O ×8 at 0.9275 0.2859 0.9942; neighbours 1 S at 1.50 Å, 1 Si at 1.75 Å
O ×8 at 0.7414 0.0667 0.8714; neighbours 1 S at 1.42 Å, 1 Ba at 2.77 Å
O ×8 at 0.9325 0.0701 0.7823; neighbours 1 S at 1.42 Å, 1 Ba at 2.84 Å
O ×8 at 0.0727 0.0577 0.8852; neighbours 1 S at 1.41 Å, 1 Ba at 2.90 Å
O ×8 at 0.7596 0.0552 0.0319; neighbours 1 S at 1.41 Å, 1 Ba at 2.74 Å
O ×8 at 0.9497 0.3218 0.8356; neighbours 1 S at 1.50 Å, 1 Si at 1.77 Å
O ×8 at 0.7043 0.1811 0.6855; neighbours 1 S at 1.41 Å, 1 Ba at 2.93 Å
O ×8 at 0.7779 0.3234 0.9071; neighbours 1 S at 1.51 Å, 1 Si at 1.77 Å
O ×8 at 0.0746 0.4252 0.8494; neighbours 1 S at 1.42 Å, 1 Ba at 2.72 Å
O ×8 at 0.6582 0.4106 0.8379; neighbours 1 S at 1.42 Å, 1 Ba at 2.85 Å
O ×8 at 0.0493 0.3774 0.0565; neighbours 1 S at 1.41 Å
O ×8 at 0.8714 0.3944 0.0900; neighbours 1 S at 1.42 Å, 1 Ba at 2.76 Å
O ×8 at 0.6034 0.3136 0.9515; neighbours 1 S at 1.40 Å
Volume 411.1 Å³ per formula unit, formation energy -50.82 eV per formula unit